## Relaxed crystal structures (computed, ±0.05 eV/atom)

BaZn2Sb2
Space group I4/mmm (No. 139), 10 atoms in the conventional cell
Cell: a = 4.328 Å, c = 14.383 Å
Ba ×2 at 0.0000 0.0000 0.0000; neighbours 8 Sb at 3.62 Å, 8 Zn at 4.20 Å, 4 Ba at 4.33 Å
Zn ×4 at 0.5000 0.0000 0.7500; neighbours 4 Sb at 2.73 Å, 4 Ba at 4.20 Å
Sb ×4 at 0.0000 0.0000 0.6344; neighbours 4 Zn at 2.73 Å, 4 Ba at 3.62 Å
Volume 134.7 Å³ per formula unit, formation energy -0.641 eV/atom

Ba3Sc4
Space group R-3m (No. 166), 21 atoms in the conventional cell
Cell: a = 5.929 Å, c = 24.835 Å
Ba ×3 at 0.0000 0.0000 0.0000; neighbours 8 Sc at 3.71–3.74 Å, 6 Ba at 4.10 Å
Ba ×6 at 0.6667 0.3333 0.7572; neighbours 10 Sc at 3.52–4.12 Å, 4 Ba at 3.78–4.10 Å
Sc ×6 at 0.3333 0.6667 0.8173; neighbours 7 Sc at 3.10–4.12 Å, 7 Ba at 3.73–4.12 Å
Sc ×6 at 0.3333 0.6667 0.9420; neighbours 4 Sc at 3.10–4.12 Å, 7 Ba at 3.52–3.71 Å
Volume 252.0 Å³ per formula unit, formation energy 0.400 eV/atom

BaSe3
Space group P-42_1m (No. 113), 8 atoms in the conventional cell
Cell: a = 7.243 Å, c = 4.203 Å
Ba ×2 at 0.5000 0.5000 0.0000; neighbours 12 Se at 3.33–3.69 Å
Se ×4 at 0.6924 0.8076 0.4870; neighbours 1 Se at 2.37 Å, 4 Ba at 3.33–3.40 Å
Se ×2 at 0.5000 0.0000 0.1725; neighbours 2 Se at 2.37 Å, 4 Ba at 3.69 Å
Volume 110.2 Å³ per formula unit, formation energy -1.271 eV/atom

BaSe
Space group Fm-3m (No. 225), 8 atoms in the conventional cell
Cell: a = 6.571 Å
Ba ×4 at 0.5000 0.0000 0.5000; neighbours 6 Se at 3.29 Å
Se ×4 at 0.5000 0.0000 0.0000; neighbours 6 Ba at 3.29 Å
Volume 70.9 Å³ per formula unit, formation energy -2.394 eV/atom


## Relaxed crystal structure (±0.03 eV/atom)

### BaSe
Space group Pm-3m (No. 221), 2 atoms in the conventional cell
Cell: a = 3.929 Å
Ba ×1 at 0.5000 0.5000 0.5000; neighbours 8 Se at 3.40 Å
Se ×1 at 0.0000 0.0000 0.0000; neighbours 8 Ba at 3.40 Å
Volume 60.7 Å³ per formula unit, formation energy -2.228 eV/atom